Relaxed crystal structures (calculated, machine-learned potential, ±0.9 kcal/mol per atom)

Tl6MgSi2O7
Space group P1 (No. 1), 16 atoms in the conventional cell
Cell: a = 5.073 Å, b = 8.182 Å, c = 8.264 Å, α = 62.05 °, β = 89.16 °, γ = 86.94 °
Mg ×1 at 0.6716 0.4880 0.9303
Tl ×1 at 0.6996 0.1686 0.8665
Tl ×1 at 0.7051 0.7510 0.3721
Tl ×1 at 0.7492 0.9144 0.7091
Tl ×1 at 0.1798 0.6717 0.1174
Tl ×1 at 0.1982 0.3159 0.6263
Tl ×1 at 0.2056 0.1200 0.2631
Si ×1 at 0.1902 0.7189 0.6723
Si ×1 at 0.6792 0.3467 0.3499
O ×1 at 0.1723 0.6467 0.5235
O ×1 at 0.3164 0.9165 0.5981
O ×1 at 0.3064 0.5684 0.8703
O ×1 at 0.7642 0.4137 0.4989
O ×1 at 0.7922 0.1366 0.4101
O ×1 at 0.7893 0.4857 0.1467
O ×1 at 0.3539 0.3633 0.3359
Volume 302.6 Å³ per formula unit, formation energy -565 kcal/mol

MgU2Si2O18
Space group C2 (No. 5), 46 atoms in the conventional cell
Cell: a = 15.626 Å, b = 7.119 Å, c = 6.815 Å, β = 115.85 °
Mg ×2 at 0.0000 0.8705 0.0000
U ×4 at 0.7452 0.4996 0.3563
Si ×4 at 0.7303 0.0008 0.1604
O ×4 at 0.9050 0.5107 0.0116
O ×4 at 0.6150 0.4876 0.2429
O ×4 at 0.7382 0.8236 0.3087
O ×4 at 0.7550 0.6750 0.6827
O ×4 at 0.7335 0.4992 0.0197
O ×4 at 0.5576 0.5115 0.7589
O ×4 at 0.8704 0.5072 0.4699
O ×4 at 0.9464 0.3641 0.1289
O ×4 at 0.5650 0.1854 0.8874
Volume 341.1 Å³ per formula unit, formation energy -902 kcal/mol